## Crystal structures of Mg3Al (calculated, machine-learned potential, ±3 kJ/mol)

1) Pm-3m, 83.2 Å³ per formula unit, energy above the lowest 1.8 kJ/mol; a = 4.365 Å
   Mg (0.000, 0.000, 0.500): 4 Al at 3.09 Å, 8 Mg at 3.09 Å
   Al (0.500, 0.500, 0.500): 12 Mg at 3.09 Å
2) Fm-3m, 82.4 Å³ per formula unit, energy above the lowest 16.5 kJ/mol; a = 6.907 Å
   Mg (0.000, 0.000, 0.000): 8 Mg at 2.99 Å
   Mg (0.750, 0.250, 0.750): 4 Al at 2.99 Å, 10 Mg at 2.99–3.45 Å
   Al (0.000, 0.000, 0.500): 8 Mg at 2.99 Å
3) P6_3/mmc, 82.9 Å³ per formula unit, energy above the lowest 0.0 kJ/mol; a = 6.187 Å, c = 5.001 Å
   Mg (0.831, 0.169, 0.250): 8 Mg at 3.05–3.14 Å, 4 Al at 3.06–3.09 Å
   Al (0.333, 0.667, 0.250): 12 Mg at 3.06–3.09 Å
4) Pmm2, 83.2 Å³ per formula unit, energy above the lowest 8.0 kJ/mol; a = 3.118 Å, b = 5.006 Å, c = 5.330 Å
   Mg (0.500, 0.500, 0.668): 4 Al at 3.08 Å, 8 Mg at 3.08–3.12 Å
   Mg (0.500, 0.000, 0.328): 8 Mg at 3.05–3.13 Å, 4 Al at 3.07 Å
   Mg (0.000, 0.000, 0.837): 10 Mg at 3.05–3.13 Å, 2 Al at 3.06 Å
   Al (0.000, 0.500, 0.167): 10 Mg at 3.06–3.09 Å
5) I4/mmm, 83.4 Å³ per formula unit, energy above the lowest 4.5 kJ/mol; a = 4.384 Å, c = 8.679 Å
   Mg (0.500, 0.500, 0.000): 8 Mg at 3.08 Å, 4 Al at 3.10 Å
   Mg (0.500, 0.000, 0.250): 8 Mg at 3.08–3.10 Å, 4 Al at 3.08 Å
   Al (0.000, 0.000, 0.000): 12 Mg at 3.08–3.10 Å


## Crystal structures of Mg3As2 (±7 meV/atom)

1) P-3m1, 104.5 Å³ per formula unit, relative energy 17 meV/atom
   Mg: 4 As at 2.59–2.75 Å, 6 Mg at 3.10–3.43 Å
   Mg: 6 As at 2.90 Å, 6 Mg at 3.43 Å
   As: 7 Mg at 2.59–2.90 Å
2) Ia-3, 116.8 Å³ per formula unit, relative energy 0 meV/atom
   Mg: 4 As at 2.59–2.70 Å, 4 Mg at 3.30 Å
   As: 6 Mg at 2.59–2.70 Å
   As: 6 Mg at 2.65 Å
3) Pn-3m, 115.7 Å³ per formula unit, relative energy 182 meV/atom
   Mg: 4 As at 2.66 Å, 4 Mg at 3.07 Å
   As: 6 Mg at 2.66 Å


## Crystal structures of Mg3As2O8

1) P2_1/c, 169.8 Å³ per formula unit, energy above the lowest 4 meV/atom
   Mg: 5 to 6 O at 1.96–2.14 Å
   As: 4 O at 1.67–1.69 Å
   O: 1 As at 1.67–1.69 Å, 2 Mg at 1.96–2.14 Å

2) P1, 156.1 Å³ per formula unit, energy above the lowest 569 meV/atom
   Mg: 5 to 7 O at 1.90–2.58 Å
   As: 2 to 6 O at 1.66–2.17 Å, 0 to 1 As at 2.83 Å
   O: 0 to 2 As at 1.66–2.17 Å, 1 to 3 Mg at 1.90–2.58 Å, 0 to 1 O at 1.48–1.50 Å

3) P2_1/c, 157.8 Å³ per formula unit, energy above the lowest 41 meV/atom
   Mg: 5 O at 1.91–2.32 Å
   As: 4 O at 1.66–1.69 Å
   O: 1 As at 1.66–1.69 Å, 1 to 2 Mg at 1.91–2.32 Å

4) Cmce, 137.4 Å³ per formula unit, energy above the lowest 3 meV/atom
   Mg: 6 O at 1.99–2.17 Å
   As: 4 O at 1.67–1.73 Å
   O: 1 As at 1.67–1.73 Å, 2 to 3 Mg at 1.99–2.17 Å

5) P2_1/c, 156.5 Å³ per formula unit, energy above the lowest 5 meV/atom
   Mg: 5 to 6 O at 1.93–2.46 Å
   As: 4 O at 1.66–1.69 Å
   O: 1 As at 1.66–1.69 Å, 2 Mg at 1.93–2.46 Å

6) I-4, 143.3 Å³ per formula unit, energy above the lowest 0 meV/atom
   Mg: 4 to 6 O at 2.00–2.20 Å
   As: 4 O at 1.66–1.73 Å
   O: 1 As at 1.66–1.73 Å, 2 to 3 Mg at 2.00–2.20 Å


## Crystal structures of Mg3Bi (±3 kJ/mol)

A) I4/mmm, 95.6 Å³ per formula unit, relative energy 10.6 kJ/mol
   Mg: 4 Bi at 3.15 Å, 8 Mg at 3.28 Å
   Mg: 8 Mg at 3.15–3.28 Å, 4 Bi at 3.28 Å
   Bi: 12 Mg at 3.15–3.28 Å
B) Fm-3m, 100.0 Å³ per formula unit, relative energy 44.8 kJ/mol
   Mg: 8 Mg at 3.19 Å
   Mg: 4 Mg at 3.19 Å, 4 Bi at 3.19 Å
   Bi: 8 Mg at 3.19 Å
C) Pmm2, 98.5 Å³ per formula unit, relative energy 33.8 kJ/mol
   Mg: 8 Mg at 3.19–3.43 Å, 4 Bi at 3.21–3.26 Å
   Mg: 8 Mg at 3.16–3.43 Å, 4 Bi at 3.27 Å
   Mg: 10 Mg at 3.16–3.43 Å, 2 Bi at 3.23 Å
   Bi: 10 Mg at 3.21–3.27 Å, 2 Bi at 3.43 Å
D) Imm2, 97.9 Å³ per formula unit, relative energy 31.2 kJ/mol
   Mg: 4 Bi at 3.19–3.24 Å, 8 Mg at 3.20–3.43 Å
   Mg: 3 Bi at 3.19–3.26 Å, 9 Mg at 3.20–3.43 Å
   Bi: 10 Mg at 3.19–3.26 Å, 2 Bi at 3.43 Å
E) Pm-3m, 95.6 Å³ per formula unit, relative energy 0.0 kJ/mol
   Mg: 4 Bi at 3.23 Å, 8 Mg at 3.23 Å
   Bi: 12 Mg at 3.23 Å
F) P6_3/mmc, 95.8 Å³ per formula unit, relative energy 10.8 kJ/mol
   Mg: 8 Mg at 3.12–3.26 Å, 4 Bi at 3.19–3.31 Å
   Bi: 12 Mg at 3.19–3.31 Å


## Crystal structures of Mg3Bi2 (±7 meV/atom)

1) P-3m1, 135.9 Å³ per formula unit, energy above the lowest 0 meV/atom; a = 4.626 Å, c = 7.335 Å
   Mg (0.333, 0.667, 0.630): 4 Bi at 2.88–2.99 Å, 3 Mg at 3.28 Å
   Mg (0.000, 0.000, 0.000): 6 Bi at 3.13 Å
   Bi (0.333, 0.667, 0.223): 7 Mg at 2.88–3.13 Å
2) Ia-3, 153.0 Å³ per formula unit, energy above the lowest 10 meV/atom; a = 13.476 Å
   Mg (0.389, 0.367, 0.873): 4 Bi at 2.85–2.96 Å
   Bi (0.500, 0.500, 0.000): 6 Mg at 2.90 Å
   Bi (0.250, 0.765, 0.000): 6 Mg at 2.85–2.96 Å


## Crystal structures of Mg3Bi2P2O12 (±3 kcal/mol)

a) P1, 242.8 Å³ per formula unit, energy above the lowest 11.8 kcal/mol
   Mg: 5 to 6 O at 1.93–2.41 Å
   Bi: 5 to 7 O at 2.09–2.92 Å
   P: 4 O at 1.51–1.58 Å
   O: 0 to 2 Mg at 1.93–2.41 Å, 0 to 2 Bi at 2.09–2.92 Å, 0 to 1 O at 1.33 Å, 0 to 1 P at 1.51–1.58 Å

b) P1, 251.1 Å³ per formula unit, energy above the lowest 0.0 kcal/mol
   Mg: 5 to 6 O at 1.92–2.30 Å
   Bi: 6 O at 2.09–2.74 Å
   P: 4 O at 1.51–1.57 Å
   O: 1 to 2 Mg at 1.92–2.30 Å, 0 to 2 Bi at 2.09–2.74 Å, 0 to 1 P at 1.51–1.57 Å, 0 to 1 O at 1.53 Å